Crystal structures (computed, ±0.03 eV per atom)

### Mg2Bi3Nb3O14
Space group P1 (No. 1), 22 atoms in the conventional cell
Cell: a = 7.331 Å, b = 7.366 Å, c = 7.382 Å, α = 61.61 °, β = 62.47 °, γ = 61.17 °
Mg ×1 at 0.5829 0.5169 0.4011; neighbours 4 O at 1.96–2.08 Å
Mg ×1 at 0.9931 0.9865 0.0194; neighbours 6 O at 2.02–2.15 Å
Nb ×1 at 0.5022 0.0153 0.9790; neighbours 6 O at 1.84–2.23 Å
Nb ×1 at 0.9910 0.4903 0.9900; neighbours 6 O at 1.80–2.18 Å
Nb ×1 at 0.0134 0.0072 0.5062; neighbours 6 O at 1.80–2.15 Å
Bi ×1 at 0.0053 0.5366 0.4768; neighbours 6 O at 2.20–2.82 Å
Bi ×1 at 0.5351 0.9886 0.4468; neighbours 6 O at 2.11–2.85 Å
Bi ×1 at 0.4464 0.5512 0.0102; neighbours 6 O at 2.10–2.91 Å
O ×1 at 0.6365 0.6440 0.5453; neighbours 1 Mg at 1.96 Å, 3 Bi at 2.11–2.91 Å
O ×1 at 0.3922 0.4448 0.3442; neighbours 1 Mg at 1.97 Å, 3 Bi at 2.10–2.81 Å
O ×1 at 0.0477 0.6784 0.6993; neighbours 2 Nb at 1.90–2.10 Å, 1 Bi at 2.51 Å
O ×1 at 0.6633 0.0515 0.1046; neighbours 1 Nb at 1.97 Å, 1 Mg at 2.06 Å, 1 Bi at 2.14 Å
O ×1 at 0.6753 0.0683 0.6955; neighbours 2 Nb at 1.84–2.15 Å, 1 Bi at 2.85 Å
O ×1 at 0.0882 0.6367 0.1131; neighbours 1 Mg at 2.15 Å, 1 Nb at 2.18 Å, 2 Bi at 2.21–2.27 Å
O ×1 at 0.0629 0.0435 0.7017; neighbours 1 Nb at 1.80 Å, 1 Mg at 2.02 Å
O ×1 at 0.6853 0.6818 0.0782; neighbours 2 Nb at 1.98–2.10 Å, 1 Mg at 2.05 Å, 1 Bi at 2.67 Å
O ×1 at 0.9070 0.3113 0.3333; neighbours 2 Nb at 1.94–2.17 Å, 1 Mg at 2.08 Å, 1 Bi at 2.82 Å
O ×1 at 0.3246 0.8997 0.9606; neighbours 1 Nb at 1.94 Å, 1 Mg at 2.07 Å, 1 Bi at 2.17 Å
O ×1 at 0.3089 0.9366 0.3284; neighbours 2 Nb at 1.90–2.23 Å, 1 Bi at 2.44 Å
O ×1 at 0.9275 0.3078 0.9493; neighbours 1 Nb at 1.80 Å, 1 Mg at 2.02 Å
O ×1 at 0.9062 0.8964 0.3629; neighbours 1 Mg at 2.14 Å, 1 Nb at 2.15 Å, 2 Bi at 2.20–2.30 Å
O ×1 at 0.3050 0.3067 0.9541; neighbours 2 Nb at 1.90–1.99 Å, 1 Bi at 2.72 Å
Volume 292.8 Å³ per formula unit, formation energy -52.21 eV per formula unit

### AgC2O2
Space group C2/c (No. 15), 80 atoms in the conventional cell
Cell: a = 19.624 Å, b = 6.999 Å, c = 7.460 Å, β = 102.70 °
Ag ×8 at 0.5831 0.4952 0.6974; neighbours 4 O at 2.23–2.41 Å
Ag ×8 at 0.8437 0.6960 0.5609; neighbours 4 O at 2.30–2.70 Å
C ×8 at 0.7011 0.6873 0.9837; neighbours 1 O at 1.25 Å, 2 C at 1.46 Å
C ×8 at 0.9515 0.5023 0.9095; neighbours 1 O at 1.25 Å, 2 C at 1.45 Å
C ×8 at 0.7536 0.7577 0.1405; neighbours 1 O at 1.25 Å, 2 C at 1.46 Å
C ×8 at 0.9934 0.6415 0.5230; neighbours 1 O at 1.25 Å, 2 C at 1.45 Å
O ×8 at 0.6421 0.6113 0.9654; neighbours 1 C at 1.25 Å, 2 Ag at 2.23–2.40 Å
O ×8 at 0.5161 0.3157 0.9512; neighbours 1 C at 1.25 Å, 2 Ag at 2.38–2.41 Å
O ×8 at 0.7573 0.2274 0.8092; neighbours 1 C at 1.25 Å, 2 Ag at 2.30–2.40 Å
O ×8 at 0.8924 0.4997 0.8040; neighbours 1 C at 1.25 Å, 2 Ag at 2.31–2.70 Å
Volume 62.5 Å³ per formula unit, formation energy -2.13 eV per formula unit